# Crystal structures (computed, ±1.2 kcal/mol per atom)

MgMn6O8F4
Space group P-1 (No. 2), 19 atoms in the conventional cell
Cell: a = 2.965 Å, b = 6.370 Å, c = 11.615 Å, α = 75.04 °, β = 87.00 °, γ = 89.15 °
Mg ×1; neighbours 4 F at 1.98–2.03 Å, 2 O at 2.04 Å
Mn ×2; neighbours 4 O at 1.78–2.04 Å, 1 F at 2.22 Å
Mn ×1; neighbours 4 F at 2.01–2.03 Å, 2 O at 2.05 Å
Mn ×2; neighbours 5 O at 1.93–2.04 Å
Mn ×1; neighbours 2 F at 1.84 Å, 4 O at 1.90–1.92 Å
O ×2; neighbours 3 Mn at 1.78–2.05 Å
O ×2; neighbours 3 Mn at 1.98–2.04 Å, 1 Mg at 2.04 Å
O ×2; neighbours 3 Mn at 1.92–1.94 Å
O ×2; neighbours 3 Mn at 1.90–2.04 Å
F ×2; neighbours 3 Mn at 1.84–2.03 Å
F ×2; neighbours 2 Mg at 1.98–2.03 Å, 1 Mn at 2.22 Å
Volume 211.7 Å³ per formula unit, formation energy -988 kcal/mol

---

LaHg3
Space group P-6m2 (No. 187), 4 atoms in the conventional cell
Cell: a = 4.208 Å, c = 7.403 Å
La ×1; neighbours 8 Hg at 3.19–3.70 Å, 6 La at 4.21 Å
Hg ×1; neighbours 6 Hg at 2.93 Å, 2 La at 3.70 Å
Hg ×2; neighbours 4 Hg at 2.93–3.26 Å, 3 La at 3.19 Å
Volume 113.6 Å³ per formula unit, formation energy -22 kcal/mol

---

Ho2CuGe6
Space group Cm (No. 8), 18 atoms in the conventional cell
Cell: a = 21.041 Å, b = 3.957 Å, c = 4.109 Å, β = 90.47 °
Ho ×2; neighbours 10 Ge at 2.94–3.14 Å, 6 Ho at 3.96–4.11 Å
Ho ×2; neighbours 4 Cu at 2.99–3.18 Å, 10 Ge at 3.05–3.37 Å, 6 Ho at 3.96–4.11 Å
Cu ×2; neighbours 5 Ge at 2.30–2.47 Å, 4 Ho at 2.99–3.18 Å
Ge ×2; neighbours 2 Cu at 2.35–2.47 Å, 3 Ge at 2.46–2.64 Å, 2 Ho at 3.14 Å
Ge ×2; neighbours 3 Ge at 2.46–2.65 Å, 2 Ho at 2.94 Å
Ge ×2; neighbours 2 Ge at 2.51 Å, 6 Ho at 2.96–3.37 Å
Ge ×2; neighbours 1 Cu at 2.30 Å, 2 Ge at 2.51 Å, 6 Ho at 3.05–3.14 Å
Ge ×2; neighbours 3 Ge at 2.46–2.65 Å, 2 Ho at 2.96 Å
Ge ×2; neighbours 2 Cu at 2.39 Å, 3 Ge at 2.46–2.64 Å, 2 Ho at 3.07–3.37 Å
Volume 171.0 Å³ per formula unit, formation energy -97 kcal/mol

---

Li4Ni3BiO8
Space group P-1 (No. 2), 16 atoms in the conventional cell
Cell: a = 5.914 Å, b = 5.939 Å, c = 5.950 Å, α = 60.13 °, β = 60.58 °, γ = 60.62 °
Li ×1; neighbours 6 O at 2.11–2.19 Å
Li ×1; neighbours 6 O at 2.09–2.30 Å
Li ×1; neighbours 6 O at 2.11–2.16 Å
Li ×1; neighbours 6 O at 2.13–2.14 Å
Ni ×1; neighbours 6 O at 2.07–2.09 Å
Ni ×1; neighbours 6 O at 1.89–2.15 Å
Ni ×1; neighbours 6 O at 2.07 Å
Bi ×1; neighbours 6 O at 2.06–2.10 Å
O ×2; neighbours 2 Ni at 1.98–2.09 Å, 1 Bi at 2.10 Å, 3 Li at 2.11–2.22 Å
O ×2; neighbours 1 Bi at 2.06 Å, 2 Ni at 2.07 Å, 3 Li at 2.13–2.16 Å
O ×2; neighbours 1 Bi at 2.07 Å, 2 Ni at 2.08–2.15 Å, 3 Li at 2.09–2.13 Å
O ×2; neighbours 3 Ni at 1.89–2.07 Å, 3 Li at 2.15–2.30 Å
Volume 149.3 Å³ per formula unit, formation energy -567 kcal/mol

---

PrF3
Space group P-3c1 (No. 165), 24 atoms in the conventional cell
Cell: a = 7.022 Å, c = 7.186 Å
Pr ×6; neighbours 11 F at 2.36–2.97 Å
F ×2; neighbours 3 Pr at 2.41 Å
F ×4; neighbours 3 Pr at 2.36 Å
F ×12; neighbours 4 Pr at 2.40–2.97 Å
Volume 51.1 Å³ per formula unit, formation energy -406 kcal/mol
Same arrangement of atoms: NdF3, DyF3, TmH3, ErH3

---

Na4Al2Si2SO12
Space group Cc (No. 9), 84 atoms in the conventional cell
Cell: a = 14.878 Å, b = 8.758 Å, c = 8.662 Å, β = 125.58 °
Na ×4; neighbours 8 O at 2.30–2.81 Å
Na ×4; neighbours 8 O at 2.33–3.02 Å
Na ×4; neighbours 7 O at 2.31–2.69 Å
Na ×4; neighbours 6 O at 2.34–2.44 Å
Al ×4; neighbours 5 O at 1.76–2.03 Å
Al ×4; neighbours 6 O at 1.82–2.05 Å
Si ×4; neighbours 4 O at 1.61–1.63 Å
Si ×4; neighbours 4 O at 1.61–1.65 Å
S ×4; neighbours 4 O at 1.46–1.48 Å
O ×4; neighbours 1 S at 1.46 Å, 1 Al at 2.03 Å, 1 Na at 2.62 Å
O ×4; neighbours 1 Si at 1.61 Å, 1 Al at 1.76 Å, 2 Na at 2.54–2.69 Å
O ×4; neighbours 1 Si at 1.62 Å, 1 Al at 1.81 Å, 2 Na at 2.33–2.80 Å
O ×4; neighbours 1 Si at 1.61 Å, 1 Al at 1.82 Å, 2 Na at 2.31–2.71 Å
O ×4; neighbours 1 Si at 1.62 Å, 1 Al at 1.86 Å, 2 Na at 2.42–2.81 Å
O ×4; neighbours 1 S at 1.46 Å, 1 Al at 1.94 Å, 2 Na at 3.00–3.02 Å
O ×4; neighbours 1 Si at 1.65 Å, 1 Al at 1.90 Å, 3 Na at 2.30–2.42 Å
O ×4; neighbours 1 Si at 1.63 Å, 1 Al at 1.82 Å, 3 Na at 2.34–2.38 Å
O ×4; neighbours 1 S at 1.46 Å, 3 Na at 2.44–2.48 Å
O ×4; neighbours 1 S at 1.48 Å, 1 Al at 2.05 Å, 3 Na at 2.37–2.58 Å
O ×4; neighbours 1 Si at 1.63 Å, 1 Al at 1.89 Å, 3 Na at 2.34–2.44 Å
O ×4; neighbours 1 Si at 1.63 Å, 1 Al at 1.93 Å, 3 Na at 2.33–2.41 Å
Volume 229.5 Å³ per formula unit, formation energy -1297 kcal/mol